Relaxed crystal structure (calculated, ±1.2 kcal/mol per atom)

GeAs
Space group I4mm (No. 107), 4 atoms in the conventional cell
Cell: a = 3.679 Å, c = 5.895 Å
Ge ×2 at 0.5000 0.5000 0.4962; neighbours 5 As at 2.49–2.64 Å
As ×2 at 0.0000 0.0000 0.4178; neighbours 5 Ge at 2.49–2.64 Å
Volume 39.9 Å³ per formula unit, formation energy 3 kcal/mol